Crystal structures (computed, ±0.03 eV per atom)

### CrSbTeO6
Space group P4_2nm (No. 102), 18 atoms in the conventional cell
Cell: a = 4.715 Å, c = 9.516 Å
Cr ×2; neighbours 6 O at 2.00 Å
Sb ×2; neighbours 6 O at 1.98–2.00 Å
Te ×2; neighbours 6 O at 2.13–2.18 Å
O ×4; neighbours 1 Sb at 1.98 Å, 1 Cr at 2.00 Å, 1 Te at 2.18 Å
O ×4; neighbours 1 Sb at 1.99 Å, 1 Cr at 2.01 Å, 1 Te at 2.13 Å
O ×4; neighbours 1 Cr at 2.00 Å, 1 Sb at 2.00 Å, 1 Te at 2.13 Å
Volume 105.8 Å³ per formula unit, formation energy -13.99 eV per formula unit
Same arrangement of atoms: FeTiTaO6, CrFeTeO6, CrVSbO6, AlTiTaO6

### Li9Co5Mn2O16
Space group P2 (No. 3), 32 atoms in the conventional cell
Cell: a = 4.916 Å, b = 5.618 Å, c = 9.509 Å, β = 99.30 °
Li ×2; neighbours 6 O at 1.93–2.27 Å
Li ×2; neighbours 6 O at 1.97–2.28 Å
Li ×2; neighbours 6 O at 1.91–2.27 Å
Li ×2; neighbours 6 O at 1.95–2.26 Å
Li ×1; neighbours 6 O at 2.01–2.05 Å
Mn ×1; neighbours 6 O at 1.92–2.10 Å
Mn ×1; neighbours 6 O at 1.88–1.92 Å
Co ×1; neighbours 6 O at 1.90–1.94 Å
Co ×1; neighbours 6 O at 1.88–1.92 Å
Co ×1; neighbours 6 O at 1.91–1.93 Å
Co ×1; neighbours 6 O at 1.89–1.94 Å
Co ×1; neighbours 6 O at 1.92 Å
O ×2; neighbours 1 Co at 1.91 Å, 2 Mn at 1.91–1.95 Å, 3 Li at 2.22–2.27 Å
O ×2; neighbours 3 Co at 1.92–1.94 Å, 3 Li at 2.01–2.03 Å
O ×2; neighbours 1 Mn at 1.92 Å, 2 Co at 1.92 Å, 3 Li at 2.17–2.28 Å
O ×2; neighbours 2 Co at 1.88–1.92 Å, 4 Li at 1.93–2.01 Å
O ×2; neighbours 2 Co at 1.91 Å, 1 Mn at 1.92 Å, 3 Li at 2.14–2.25 Å
O ×2; neighbours 2 Co at 1.89 Å, 4 Li at 1.91–2.05 Å
O ×2; neighbours 2 Mn at 1.88–2.10 Å, 1 Co at 1.92 Å, 3 Li at 2.08–2.27 Å
O ×2; neighbours 2 Co at 1.88–1.92 Å, 4 Li at 1.93–2.04 Å
Volume 259.2 Å³ per formula unit, formation energy -59.45 eV per formula unit